Crystal structures (calculated, machine-learned potential, ±0.05 eV/atom)

CsGdC2O6
Space group P-1 (No. 2), 40 atoms in the conventional cell
Cell: a = 8.379 Å, b = 8.686 Å, c = 8.743 Å, α = 98.49 °, β = 96.49 °, γ = 115.44 °
Cs ×2 at 0.2417 0.0307 0.0400
Cs ×2 at 0.2398 0.1869 0.5270
Gd ×2 at 0.2615 0.5220 0.0478
Gd ×2 at 0.2423 0.7135 0.5412
C ×2 at 0.5854 0.4013 0.2348
C ×2 at 0.0031 0.7242 0.2129
C ×2 at 0.5461 0.1407 0.7421
C ×2 at 0.0254 0.2926 0.2884
O ×2 at 0.5040 0.4419 0.1263
O ×2 at 0.7258 0.3821 0.2082
O ×2 at 0.4631 0.6215 0.6344
O ×2 at 0.0467 0.6270 0.1166
O ×2 at 0.1373 0.2605 0.8394
O ×2 at 0.0943 0.8014 0.3524
O ×2 at 0.6098 0.2765 0.6786
O ×2 at 0.5552 0.1728 0.8913
O ×2 at 0.5210 0.0136 0.3400
O ×2 at 0.0638 0.4263 0.4008
O ×2 at 0.1086 0.8503 0.7052
O ×2 at 0.1171 0.3024 0.1816
Volume 139.3 Å³ per formula unit, formation energy -2.380 eV/atom

CsC2H
Space group R3c (No. 161), 72 atoms in the conventional cell
Cell: a = 14.529 Å, c = 8.908 Å
Cs ×18 at 0.2737 0.0731 0.4647
H ×18 at 0.8962 0.9642 0.7422
C ×18 at 0.0528 0.8879 0.2795
C ×18 at 0.0385 0.8004 0.3226
Volume 90.5 Å³ per formula unit, formation energy 0.203 eV/atom

Cs2MgH8C2O10
Space group Pbca (No. 61), 92 atoms in the conventional cell
Cell: a = 6.530 Å, b = 12.448 Å, c = 12.995 Å
Cs ×8 at 0.6295 0.7690 0.8707
Mg ×4 at 0.5000 0.5000 0.0000
H ×8 at 0.7208 0.0736 0.1032
H ×8 at 0.8523 0.1847 0.0969
H ×8 at 0.6179 0.9862 0.2900
H ×8 at 0.8177 0.9818 0.3560
C ×8 at 0.6513 0.6113 0.6205
O ×8 at 0.6999 0.3899 0.0561
O ×8 at 0.5727 0.6999 0.6496
O ×8 at 0.4205 0.0210 0.8436
O ×8 at 0.6868 0.6182 0.0601
O ×8 at 0.6686 0.5075 0.8608
Volume 264.1 Å³ per formula unit, formation energy -1.627 eV/atom

CsH4CN3
Space group Pnma (No. 62), 36 atoms in the conventional cell
Cell: a = 7.078 Å, b = 7.173 Å, c = 7.742 Å
Cs ×4 at 0.0181 0.2500 0.4209
H ×8 at 0.4429 0.3717 0.4510
H ×8 at 0.2145 0.6005 0.2258
C ×4 at 0.3746 0.7500 0.3696
N ×4 at 0.4909 0.2500 0.5022
N ×8 at 0.3168 0.5815 0.3169
Volume 98.3 Å³ per formula unit, formation energy -0.317 eV/atom